## Crystal structures (calculated, from a machine-learned potential, ±0.04 eV/atom)

Rb2TcCl6
Space group Fm-3m (No. 225), 36 atoms in the conventional cell
Cell: a = 9.830 Å
Rb ×8 at 0.2500 0.7500 0.2500; neighbours 12 Cl at 3.48 Å
Tc ×4 at 0.0000 0.5000 0.0000; neighbours 6 Cl at 2.35 Å
Cl ×24 at 0.7392 0.0000 0.0000; neighbours 1 Tc at 2.35 Å, 4 Rb at 3.48 Å
Volume 237.4 Å³ per formula unit, formation energy −1.605 eV/atom

Rb3TlCl6
Space group Fm-3m (No. 225), 40 atoms in the conventional cell
Cell: a = 11.079 Å
Rb ×8 at 0.7500 0.2500 0.7500; neighbours 12 Cl at 3.92 Å
Rb ×4 at 0.0000 0.0000 0.0000; neighbours 6 Cl at 3.00 Å
Tl ×4 at 0.5000 0.0000 0.0000; neighbours 6 Cl at 2.54 Å
Cl ×24 at 0.7294 0.0000 0.0000; neighbours 1 Tl at 2.54 Å, 5 Rb at 3.00–3.92 Å
Volume 339.9 Å³ per formula unit, formation energy −1.667 eV/atom

Rb2TlYCl6
Space group Fm-3m (No. 225), 40 atoms in the conventional cell
Cell: a = 11.194 Å
Rb ×8 at 0.2500 0.2500 0.7500; neighbours 12 Cl at 3.96 Å
Y ×4 at 0.0000 0.5000 0.5000; neighbours 6 Cl at 2.60 Å
Tl ×4 at 0.5000 0.0000 0.0000; neighbours 6 Cl at 2.99 Å
Cl ×24 at 0.2325 0.0000 0.0000; neighbours 1 Y at 2.60 Å, 1 Tl at 2.99 Å, 4 Rb at 3.96 Å
Volume 350.7 Å³ per formula unit, formation energy −2.156 eV/atom

Rb2TmCl5
Space group Pnma (No. 62), 32 atoms in the conventional cell
Cell: a = 9.193 Å, b = 7.223 Å, c = 14.509 Å
Rb ×4 at 0.1756 0.7500 0.9142; neighbours 10 Cl at 3.28–3.72 Å
Rb ×4 at 0.4665 0.7500 0.2078; neighbours 10 Cl at 3.19–3.67 Å
Tm ×4 at 0.1908 0.7500 0.5634; neighbours 6 Cl at 2.52–2.68 Å
Cl ×4 at 0.0316 0.7500 0.7075; neighbours 1 Tm at 2.55 Å, 4 Rb at 3.28–3.72 Å
Cl ×8 at 0.3534 0.4878 0.6135; neighbours 1 Tm at 2.52 Å, 4 Rb at 3.37–3.67 Å
Cl ×4 at 0.2830 0.7500 0.3944; neighbours 1 Tm at 2.59 Å, 4 Rb at 3.19–3.64 Å
Cl ×4 at 0.0000 0.0000 0.5000; neighbours 2 Tm at 2.68 Å, 4 Rb at 3.53–3.70 Å
Volume 240.8 Å³ per formula unit, formation energy −2.500 eV/atom

Rb2UCl5
Space group Pnma (No. 62), 32 atoms in the conventional cell
Cell: a = 12.977 Å, b = 8.909 Å, c = 8.074 Å
Rb ×8 at 0.8292 0.5063 0.9435; neighbours 9 Cl at 3.23–3.91 Å
U ×4 at 0.9947 0.7500 0.4279; neighbours 7 Cl at 2.77–2.86 Å
Cl ×8 at 0.5746 0.9575 0.8340; neighbours 2 U at 2.86 Å, 3 Rb at 3.42–3.91 Å
Cl ×4 at 0.3193 0.7500 0.8766; neighbours 1 U at 2.77 Å, 4 Rb at 3.32–3.38 Å
Cl ×4 at 0.5085 0.2500 0.5822; neighbours 1 U at 2.79 Å, 4 Rb at 3.23–3.27 Å
Cl ×4 at 0.7026 0.7500 0.1586; neighbours 1 U at 2.79 Å, 4 Rb at 3.23–3.27 Å
Volume 233.4 Å³ per formula unit, formation energy −2.329 eV/atom

RbVCl3
Space group P6_3/mmc (No. 194), 10 atoms in the conventional cell
Cell: a = 6.962 Å, c = 5.959 Å
Rb ×2 at 0.6667 0.3333 0.2500; neighbours 12 Cl at 3.48–3.62 Å
V ×2 at 0.0000 0.0000 0.5000; neighbours 6 Cl at 2.47 Å
Cl ×6 at 0.8370 0.6740 0.7500; neighbours 2 V at 2.47 Å, 4 Rb at 3.48–3.62 Å
Volume 125.1 Å³ per formula unit, formation energy −1.928 eV/atom